Relaxed crystal structures (calculated, machine-learned potential, ±0.05 eV/atom)

ReC3O4F
Space group I-4 (No. 82), 72 atoms in the conventional cell
Cell: a = 11.691 Å, c = 8.299 Å
Re ×8 at 0.8540 0.0409 0.6454; neighbours 3 C at 1.89 Å, 3 F at 2.18–2.21 Å
C ×8 at 0.7796 0.1838 0.6602; neighbours 1 O at 1.15 Å, 1 Re at 1.89 Å
C ×8 at 0.7080 0.9719 0.6327; neighbours 1 O at 1.15 Å, 1 Re at 1.89 Å
C ×8 at 0.8332 0.0291 0.8711; neighbours 1 O at 1.15 Å, 1 Re at 1.89 Å
O ×8 at 0.2372 0.7723 0.1728; neighbours 1 C at 1.15 Å
O ×8 at 0.6201 0.9281 0.6250; neighbours 1 C at 1.15 Å
O ×8 at 0.8169 0.0179 0.0067; neighbours 1 C at 1.15 Å
O ×8 at 0.5843 0.9819 0.2713; neighbours 2 O at 1.47 Å
F ×8 at 0.8963 0.0311 0.3881; neighbours 3 Re at 2.18–2.21 Å
Volume 141.8 Å³ per formula unit, formation energy -0.775 eV/atom

CrNb2O8
Space group P-1 (No. 2), 22 atoms in the conventional cell
Cell: a = 5.376 Å, b = 6.240 Å, c = 9.542 Å, α = 83.74 °, β = 83.68 °, γ = 88.45 °
Nb ×2 at 0.2101 0.0059 0.7196; neighbours 6 O at 1.70–2.60 Å
Nb ×2 at 0.3198 0.6541 0.2843; neighbours 5 O at 1.69–2.19 Å
Cr ×2 at 0.3255 0.2525 0.0598; neighbours 4 O at 1.64–1.68 Å
O ×2 at 0.8871 0.9308 0.8833; neighbours 1 Cr at 1.65 Å, 1 Nb at 2.23 Å
O ×2 at 0.6270 0.7337 0.1177; neighbours 1 Cr at 1.68 Å, 2 Nb at 2.19–2.60 Å
O ×2 at 0.4080 0.8130 0.8764; neighbours 1 Cr at 1.64 Å, 1 Nb at 2.17 Å
O ×2 at 0.2301 0.4885 0.1078; neighbours 1 Cr at 1.64 Å, 1 Nb at 2.17 Å
O ×2 at 0.5257 0.1142 0.6420; neighbours 2 Nb at 1.89–1.92 Å
O ×2 at 0.9817 0.7356 0.3198; neighbours 2 Nb at 1.88–1.92 Å
O ×2 at 0.6209 0.5757 0.6122; neighbours 1 Nb at 1.69 Å
O ×2 at 0.8728 0.1774 0.3850; neighbours 1 Nb at 1.70 Å
Volume 158.1 Å³ per formula unit, formation energy -2.191 eV/atom

KNi2H3Se2O10
Space group Cm (No. 8), 36 atoms in the conventional cell
Cell: a = 8.966 Å, b = 6.336 Å, c = 7.611 Å, β = 113.53 °
K ×2 at 0.0003 0.5000 0.5008; neighbours 8 O at 2.69–2.96 Å
Ni ×4 at 0.7531 0.7457 0.9972; neighbours 6 O at 1.98–2.14 Å
H ×2 at 0.8180 0.5000 0.7842; neighbours 1 O at 0.97 Å
H ×2 at 0.1902 0.5000 0.2237; neighbours 1 O at 0.97 Å
H ×2 at 0.0292 0.5000 0.0207; neighbours 1 O at 1.04 Å
Se ×2 at 0.5809 0.5000 0.2810; neighbours 4 O at 1.61–1.67 Å
Se ×2 at 0.4212 0.5000 0.7192; neighbours 4 O at 1.61–1.68 Å
O ×2 at 0.6993 0.5000 0.5050; neighbours 1 Se at 1.61 Å, 1 K at 2.71 Å
O ×2 at 0.3022 0.5000 0.4949; neighbours 1 Se at 1.61 Å, 1 K at 2.72 Å
O ×2 at 0.8497 0.5000 0.9214; neighbours 1 H at 0.97 Å, 2 Ni at 1.98 Å
O ×2 at 0.1561 0.5000 0.0853; neighbours 2 H at 0.97–1.04 Å, 2 Ni at 2.07 Å
O ×2 at 0.6943 0.5000 0.1519; neighbours 1 Se at 1.67 Å, 2 Ni at 2.14 Å, 1 K at 2.96 Å
O ×2 at 0.3070 0.5000 0.8478; neighbours 1 Se at 1.68 Å, 2 Ni at 2.14 Å, 1 K at 2.96 Å
O ×4 at 0.9686 0.2134 0.2263; neighbours 1 Se at 1.64 Å, 1 Ni at 2.04 Å, 1 K at 2.70 Å
O ×4 at 0.0326 0.7861 0.7740; neighbours 1 Se at 1.64 Å, 1 Ni at 2.04 Å, 1 K at 2.69 Å
Volume 198.2 Å³ per formula unit, formation energy -1.224 eV/atom

KNb3Se2O12
Space group Pbcm (No. 57), 72 atoms in the conventional cell
Cell: a = 3.972 Å, b = 14.768 Å, c = 17.181 Å
K ×4 at 0.7089 0.0672 0.2500; neighbours 13 O at 2.87–3.40 Å
Nb ×4 at 0.7557 0.7889 0.2500; neighbours 6 O at 1.79–2.18 Å
Nb ×8 at 0.2490 0.1474 0.0666; neighbours 6 O at 1.78–2.20 Å
Se ×8 at 0.0844 0.9178 0.1013; neighbours 3 O at 1.70 Å
O ×8 at 0.7987 0.9344 0.0292; neighbours 1 Se at 1.70 Å, 1 Nb at 2.05 Å
O ×8 at 0.1811 0.0251 0.1285; neighbours 1 Se at 1.70 Å, 1 Nb at 2.11 Å, 2 K at 2.87–3.02 Å
O ×8 at 0.8025 0.8962 0.1730; neighbours 1 Se at 1.70 Å, 1 Nb at 2.07 Å, 1 K at 2.88 Å
O ×8 at 0.8110 0.7025 0.1679; neighbours 2 Nb at 1.91–1.94 Å, 2 K at 3.10–3.20 Å
O ×4 at 0.3049 0.7973 0.2500; neighbours 2 Nb at 1.79–2.18 Å, 1 K at 3.40 Å
O ×4 at 0.1872 0.2500 0.0000; neighbours 2 Nb at 1.92 Å
O ×8 at 0.6963 0.1414 0.0669; neighbours 2 Nb at 1.78–2.20 Å, 1 K at 3.33 Å
Volume 251.9 Å³ per formula unit, formation energy -2.202 eV/atom

Hg3AsSe4I
Space group P6_3mc (No. 186), 18 atoms in the conventional cell
Cell: a = 7.690 Å, c = 9.823 Å
Hg ×6 at 0.9940 0.4970 0.7437; neighbours 3 Se at 2.57–2.64 Å, 2 I at 3.13–3.50 Å
As ×2 at 0.0000 0.0000 0.7293; neighbours 3 Se at 2.41 Å
Se ×6 at 0.1507 0.8493 0.8654; neighbours 1 As at 2.41 Å, 2 Hg at 2.64 Å
Se ×2 at 0.6667 0.3333 0.6051; neighbours 3 Hg at 2.57 Å
I ×2 at 0.6667 0.3333 0.0227; neighbours 6 Hg at 3.13–3.50 Å
Volume 251.5 Å³ per formula unit, formation energy -0.280 eV/atom
Same arrangement of atoms: Hg3AsS4Br, Hg3AsSe4Br

Li6Fe3SnP6O24
Space group P1 (No. 1), 40 atoms in the conventional cell
Cell: a = 8.302 Å, b = 8.315 Å, c = 8.927 Å, α = 90.17 °, β = 117.48 °, γ = 119.76 °
Li ×1 at 0.6052 0.9230 0.8597; neighbours 4 O at 1.91–2.09 Å
Li ×1 at 0.2099 0.2737 0.8620; neighbours 4 O at 1.92–2.20 Å
Li ×1 at 0.8274 0.5687 0.6643; neighbours 4 O at 1.92–2.31 Å
Li ×1 at 0.8232 0.7227 0.1312; neighbours 4 O at 1.94–2.04 Å
Li ×1 at 0.0747 0.3376 0.1433; neighbours 4 O at 1.88–2.09 Å
Li ×1 at 0.4267 0.0779 0.1372; neighbours 4 O at 1.93–2.03 Å
Fe ×1 at 0.7222 0.8575 0.5665; neighbours 6 O at 1.93–2.06 Å
Fe ×1 at 0.3222 0.6594 0.9636; neighbours 6 O at 1.97–2.06 Å
Fe ×1 at 0.7154 0.3515 0.0503; neighbours 6 O at 2.04–2.17 Å
Sn ×1 at 0.3071 0.1471 0.4402; neighbours 6 O at 1.97–2.06 Å
P ×1 at 0.8200 0.2572 0.7586; neighbours 4 O at 1.53 Å
P ×1 at 0.2231 0.9572 0.7582; neighbours 4 O at 1.52–1.54 Å
P ×1 at 0.5162 0.5457 0.7582; neighbours 4 O at 1.53 Å
P ×1 at 0.2389 0.7573 0.2604; neighbours 4 O at 1.51–1.57 Å
P ×1 at 0.5168 0.4628 0.2569; neighbours 4 O at 1.51–1.56 Å
P ×1 at 0.8035 0.0348 0.2500; neighbours 4 O at 1.50–1.56 Å
O ×1 at 0.6575 0.8463 0.0923; neighbours 1 P at 1.56 Å, 2 Li at 2.01–2.09 Å, 1 Fe at 2.06 Å
O ×1 at 0.3035 0.8068 0.1213; neighbours 1 P at 1.55 Å, 1 Li at 1.93 Å, 1 Fe at 1.97 Å
O ×1 at 0.9898 0.8462 0.7192; neighbours 1 P at 1.52 Å, 1 Li at 1.92 Å, 1 Fe at 2.05 Å
O ×1 at 0.3238 0.4660 0.1075; neighbours 1 P at 1.55 Å, 2 Li at 1.98–2.20 Å, 1 Fe at 2.06 Å
O ×1 at 0.2240 0.9971 0.5924; neighbours 1 P at 1.52 Å, 1 Sn at 1.97 Å
O ×1 at 0.3192 0.8357 0.8161; neighbours 1 P at 1.53 Å, 1 Li at 1.94 Å, 1 Fe at 1.98 Å
O ×1 at 0.6200 0.7483 0.7349; neighbours 1 P at 1.53 Å, 1 Li at 1.91 Å, 1 Fe at 2.06 Å
O ×1 at 0.3552 0.5121 0.8142; neighbours 1 P at 1.54 Å, 1 Li at 1.92 Å, 1 Fe at 2.00 Å
O ×1 at 0.4430 0.8273 0.4397; neighbours 1 P at 1.51 Å, 1 Fe at 1.93 Å
O ×1 at 0.0008 0.4732 0.8157; neighbours 1 P at 1.53 Å, 1 Li at 1.97 Å, 1 Fe at 1.97 Å
O ×1 at 0.1477 0.8808 0.2686; neighbours 1 P at 1.57 Å, 1 Li at 1.98 Å, 1 Sn at 2.05 Å
O ×1 at 0.6195 0.5960 0.4357; neighbours 1 P at 1.52 Å, 1 Fe at 2.01 Å, 1 Li at 2.08 Å
O ×1 at 0.3899 0.3905 0.5836; neighbours 1 P at 1.53 Å, 1 Sn at 2.00 Å
O ×1 at 0.8924 0.1315 0.7246; neighbours 1 P at 1.53 Å, 1 Li at 1.94 Å, 1 Fe at 2.03 Å
O ×1 at 0.0609 0.5449 0.2047; neighbours 1 P at 1.51 Å, 1 Li at 1.88 Å, 1 Fe at 2.11 Å
O ×1 at 0.6242 0.2334 0.5911; neighbours 1 P at 1.53 Å, 1 Sn at 2.03 Å, 1 Li at 2.31 Å
O ×1 at 0.6822 0.5048 0.2081; neighbours 1 P at 1.51 Å, 1 Li at 1.94 Å, 1 Fe at 2.09 Å
O ×1 at 0.4060 0.2502 0.2676; neighbours 1 P at 1.56 Å, 1 Li at 1.96 Å, 1 Sn at 2.06 Å
O ×1 at 0.7190 0.1638 0.2022; neighbours 1 P at 1.52 Å, 1 Li at 1.93 Å, 1 Fe at 2.07 Å
O ×1 at 0.8234 0.9827 0.4157; neighbours 1 P at 1.50 Å, 1 Fe at 1.95 Å
O ×1 at 0.7029 0.5361 0.9022; neighbours 1 P at 1.53 Å, 1 Li at 2.04 Å, 1 Fe at 2.04 Å
O ×1 at 0.0323 0.1406 0.2695; neighbours 1 P at 1.56 Å, 1 Li at 1.97 Å, 1 Sn at 2.05 Å
O ×1 at 0.7715 0.2040 0.9042; neighbours 1 P at 1.54 Å, 2 Li at 1.95–2.09 Å, 1 Fe at 2.13 Å
O ×1 at 0.3621 0.1476 0.9081; neighbours 1 P at 1.54 Å, 2 Li at 1.92–2.03 Å, 1 Fe at 2.17 Å
Volume 452.6 Å³ per formula unit, formation energy -2.427 eV/atom